## Relaxed crystal structures (calculated, from a machine-learned potential, ±0.03 eV per atom)

### CaZr3P2S4O24
Space group P1 (No. 1), 102 atoms in the conventional cell
Cell: a = 8.873 Å, b = 8.879 Å, c = 22.895 Å, α = 89.99 °, β = 89.84 °, γ = 60.06 °
Ca: neighbours 6 O at 2.20–2.33 Å
Zr: neighbours 6 O at 1.95–2.20 Å
P: neighbours 4 O at 1.48–1.56 Å
S: neighbours 4 O at 1.43–1.51 Å
O: neighbours 0 to 1 S at 1.43–1.51 Å, 0 to 1 Ca at 2.20–2.33 Å, 0 to 1 Zr at 1.95–2.20 Å, 0 to 1 P at 1.48–1.56 Å
Volume 521.0 Å³ per formula unit, formation energy -85.51 eV per formula unit

---

### CaSb2P2O10
Space group Cc (No. 9), 60 atoms in the conventional cell
Cell: a = 7.535 Å, b = 12.222 Å, c = 8.823 Å, β = 113.49 °
Ca ×4 at 0.6461 0.3721 0.4907
Sb ×4 at 0.1168 0.4832 0.2642
Sb ×4 at 0.8520 0.7760 0.7363
P ×4 at 0.4344 0.6184 0.5994
P ×4 at 0.8138 0.3617 0.9063
O ×4 at 0.8751 0.6384 0.2631
O ×4 at 0.0083 0.6561 0.8186
O ×4 at 0.8239 0.7977 0.9602
O ×4 at 0.5913 0.6289 0.3335
O ×4 at 0.8889 0.7434 0.5136
O ×4 at 0.6946 0.8921 0.6338
O ×4 at 0.8219 0.8887 0.2120
O ×4 at 0.6299 0.6693 0.7157
O ×4 at 0.9652 0.9887 0.0323
O ×4 at 0.8892 0.4636 0.0203
Volume 186.3 Å³ per formula unit, formation energy -33.91 eV per formula unit

---

### CaSb3P3O13
Space group P1 (No. 1), 40 atoms in the conventional cell
Cell: a = 6.723 Å, b = 7.757 Å, c = 10.925 Å, α = 101.86 °, β = 92.61 °, γ = 90.90 °
Ca ×1 at 0.2118 0.4095 0.8115
Ca ×1 at 0.7245 0.6321 0.2005
Sb ×1 at 0.7338 0.6519 0.7642
Sb ×1 at 0.2777 0.3520 0.2359
Sb ×1 at 0.7736 0.2204 0.5858
Sb ×1 at 0.5197 0.9894 0.0470
Sb ×1 at 0.2378 0.7558 0.4101
Sb ×1 at 0.0084 0.0204 0.9494
P ×1 at 0.7658 0.7926 0.4983
P ×1 at 0.2759 0.1769 0.4962
P ×1 at 0.7871 0.2266 0.2739
P ×1 at 0.2436 0.7847 0.7264
P ×1 at 0.2017 0.6835 0.0918
P ×1 at 0.6988 0.3337 0.9144
O ×1 at 0.0617 0.7050 0.2017
O ×1 at 0.4882 0.1403 0.5379
O ×1 at 0.8344 0.1973 0.4062
O ×1 at 0.4103 0.7573 0.1463
O ×1 at 0.2825 0.3147 0.4135
O ×1 at 0.3102 0.1178 0.1398
O ×1 at 0.6812 0.6828 0.5869
O ×1 at 0.8953 0.2657 0.8510
O ×1 at 0.8359 0.9728 0.5800
O ×1 at 0.1886 0.0044 0.4109
O ×1 at 0.9742 0.2913 0.2212
O ×1 at 0.7852 0.8932 0.8482
O ×1 at 0.4216 0.6957 0.7804
O ×1 at 0.2156 0.4920 0.0248
O ×1 at 0.2866 0.8282 0.6007
O ×1 at 0.6500 0.2152 0.0090
O ×1 at 0.1477 0.2409 0.6059
O ×1 at 0.6164 0.8028 0.3938
O ×1 at 0.6291 0.3648 0.2718
O ×1 at 0.5321 0.3184 0.8134
O ×1 at 0.2049 0.9664 0.8137
O ×1 at 0.7193 0.0416 0.1950
O ×1 at 0.0692 0.6541 0.7202
O ×1 at 0.1216 0.7879 0.9936
O ×1 at 0.9493 0.6984 0.4388
O ×1 at 0.7290 0.5216 0.9897
Volume 278.4 Å³ per formula unit, formation energy -45.07 eV per formula unit

---

### CaSb2P2O9
Space group P2_1 (No. 4), 56 atoms in the conventional cell
Cell: a = 6.667 Å, b = 7.031 Å, c = 19.059 Å, β = 90.08 °
Ca ×2 at 0.1231 0.8121 0.2706
Ca ×2 at 0.3776 0.8104 0.7708
Sb ×2 at 0.4532 0.7617 0.4194
Sb ×2 at 0.9526 0.2608 0.0806
Sb ×2 at 0.9314 0.9501 0.6118
Sb ×2 at 0.5692 0.9482 0.1114
P ×2 at 0.5012 0.2271 0.4156
P ×2 at 0.0014 0.7258 0.0844
P ×2 at 0.6286 0.7658 0.2548
P ×2 at 0.8724 0.7664 0.7547
O ×2 at 0.3210 0.4526 0.7900
O ×2 at 0.9440 0.6244 0.7007
O ×2 at 0.5575 0.6230 0.2009
O ×2 at 0.1785 0.4535 0.2898
O ×2 at 0.1682 0.3766 0.9314
O ×2 at 0.6690 0.8774 0.5687
O ×2 at 0.1710 0.7107 0.3938
O ×2 at 0.6702 0.2093 0.1059
O ×2 at 0.4564 0.8236 0.3042
O ×2 at 0.9555 0.3238 0.1956
O ×2 at 0.1125 0.0353 0.9247
O ×2 at 0.4080 0.7592 0.6545
O ×2 at 0.0924 0.7573 0.1546
O ×2 at 0.3879 0.0362 0.4243
O ×2 at 0.3471 0.7515 0.5246
O ×2 at 0.3085 0.2029 0.2040
O ×2 at 0.1901 0.2038 0.7037
O ×2 at 0.1533 0.7502 0.0247
Volume 223.4 Å³ per formula unit, formation energy -33.00 eV per formula unit

---

### Ca10P6SeO24
Space group P-3 (No. 147), 41 atoms in the conventional cell
Cell: a = 9.457 Å, c = 6.814 Å
Ca ×6 at 0.7370 0.7513 0.7488
Ca ×2 at 0.6667 0.3333 0.9877
Ca ×2 at 0.6667 0.3333 0.4796
P ×6 at 0.3711 0.9715 0.2510
Se ×1 at 0.0000 0.0000 0.0000
O ×6 at 0.3249 0.4827 0.7551
O ×6 at 0.5829 0.4682 0.6963
O ×6 at 0.3053 0.2356 0.5971
O ×6 at 0.3910 0.2920 0.9477
Volume 527.8 Å³ per formula unit, formation energy -132.72 eV per formula unit

---

### Ca5SiP2O12
Space group P2_12_12_1 (No. 19), 80 atoms in the conventional cell
Cell: a = 6.715 Å, b = 10.047 Å, c = 15.347 Å
Ca ×4 at 0.2082 0.6869 0.4978
Ca ×4 at 0.8840 0.5684 0.6606
Ca ×4 at 0.6187 0.4400 0.8446
Ca ×4 at 0.0773 0.6616 0.8580
Ca ×4 at 0.4137 0.3327 0.6454
Si ×4 at 0.8997 0.8680 0.6771
P ×4 at 0.2205 0.0783 0.4966
P ×4 at 0.6019 0.1313 0.8219
O ×4 at 0.7160 0.9554 0.6364
O ×4 at 0.7754 0.0473 0.8574
O ×4 at 0.2916 0.1482 0.5802
O ×4 at 0.2084 0.8551 0.9120
O ×4 at 0.9926 0.0803 0.4965
O ×4 at 0.0671 0.9761 0.7056
O ×4 at 0.4417 0.0303 0.7944
O ×4 at 0.8419 0.7696 0.7577
O ×4 at 0.6563 0.2234 0.7457
O ×4 at 0.3108 0.9366 0.4985
O ×4 at 0.9766 0.7723 0.5978
O ×4 at 0.5288 0.2206 0.8970
Volume 258.9 Å³ per formula unit, formation energy -66.83 eV per formula unit